## Crystal structures (calculated, from a machine-learned potential, ±5 kJ/mol per atom)

### Sm2Ni2Al
Space group Immm (No. 71), 10 atoms in the conventional cell
Cell: a = 4.196 Å, b = 5.408 Å, c = 8.513 Å
Sm ×4; neighbours 6 Ni at 2.91–3.00 Å, 4 Al at 3.20–3.30 Å, 7 Sm at 3.43–4.20 Å
Al ×2; neighbours 4 Ni at 2.53 Å, 8 Sm at 3.20–3.30 Å
Ni ×4; neighbours 2 Al at 2.53 Å, 2 Ni at 2.58–2.83 Å, 6 Sm at 2.91–3.00 Å
Volume 96.6 Å³ per formula unit, formation energy -239 kJ/mol

### BaSrIn2
Space group Fm-3m (No. 225), 16 atoms in the conventional cell
Cell: a = 8.232 Å
Ba ×4; neighbours 8 In at 3.56 Å, 6 Sr at 4.12 Å
Sr ×4; neighbours 8 In at 3.56 Å, 6 Ba at 4.12 Å
In ×8; neighbours 4 Ba at 3.56 Å, 4 Sr at 3.56 Å
Volume 139.5 Å³ per formula unit, formation energy -183 kJ/mol
Same arrangement of atoms: TmLuHg2, NaHg2Tl, Be2RhAu, ScZnHg2

### Mg6TiCd
Space group Amm2 (No. 38), 16 atoms in the conventional cell
Cell: a = 4.939 Å, b = 6.194 Å, c = 11.031 Å
Mg ×4; neighbours 8 Mg at 3.06–3.12 Å, 2 Cd at 3.12–3.21 Å, 2 Ti at 3.14–3.19 Å
Mg ×4; neighbours 8 Mg at 3.00–3.25 Å, 2 Ti at 3.05 Å, 2 Cd at 3.08 Å
Mg ×2; neighbours 2 Ti at 3.01 Å, 10 Mg at 3.08–3.25 Å
Mg ×2; neighbours 2 Cd at 3.04 Å, 10 Mg at 3.09–3.21 Å
Ti ×2; neighbours 10 Mg at 3.01–3.19 Å, 2 Cd at 3.10 Å
Cd ×2; neighbours 10 Mg at 3.04–3.21 Å, 2 Ti at 3.10 Å
Volume 168.7 Å³ per formula unit, formation energy 45 kJ/mol

### Nd2MoC2
Space group P4_2/mnm (No. 136), 20 atoms in the conventional cell
Cell: a = 5.764 Å, c = 10.275 Å
Nd ×8; neighbours 4 C at 2.48–2.63 Å, 10 Nd at 3.19–4.96 Å, 5 Mo at 3.28–3.54 Å
Mo ×4; neighbours 4 C at 2.08–2.12 Å, 1 Mo at 2.88 Å, 10 Nd at 3.28–3.54 Å
C ×4; neighbours 2 Mo at 2.12 Å, 4 Nd at 2.63 Å
C ×4; neighbours 2 Mo at 2.08 Å, 4 Nd at 2.48–2.59 Å
Volume 85.3 Å³ per formula unit, formation energy -152 kJ/mol
Same arrangement of atoms: Pr2MoC2, Ce2WC2, Nd2WC2, Pr2WC2